Relaxed crystal structures (computed, ±0.03 eV/atom)

SnC24F20
Space group I4_1/a (No. 88), 180 atoms in the conventional cell, origin choice 2
Cell: a = 17.299 Å, c = 7.938 Å
Sn ×4 at 0.5000 0.7500 0.1250; neighbours 4 C at 2.12 Å
C ×16 at 0.4277 0.8153 0.9624; neighbours 2 C at 1.38 Å, 1 Sn at 2.12 Å
C ×16 at 0.4221 0.8951 0.9667; neighbours 1 F at 1.33 Å, 2 C at 1.38 Å
C ×16 at 0.3773 0.9357 0.8522; neighbours 1 F at 1.33 Å, 2 C at 1.38 Å
C ×16 at 0.3370 0.8957 0.7290; neighbours 1 F at 1.32 Å, 2 C at 1.39 Å
C ×16 at 0.3406 0.8157 0.7227; neighbours 1 F at 1.33 Å, 2 C at 1.38 Å
C ×16 at 0.3860 0.7771 0.8389; neighbours 1 F at 1.34 Å, 2 C at 1.38 Å
F ×16 at 0.4596 0.9354 0.0841; neighbours 1 C at 1.33 Å
F ×16 at 0.3724 0.0122 0.8601; neighbours 1 C at 1.33 Å
F ×16 at 0.2953 0.9338 0.6167; neighbours 1 C at 1.32 Å
F ×16 at 0.3012 0.7775 0.6053; neighbours 1 C at 1.33 Å
F ×16 at 0.3893 0.6997 0.8301; neighbours 1 C at 1.34 Å
Volume 593.9 Å³ per formula unit, formation energy -0.742 eV/atom

---

C2TeF8
Space group C2/c (No. 15), 132 atoms in the conventional cell
Cell: a = 21.889 Å, b = 9.411 Å, c = 8.663 Å, β = 92.37 °
Te ×4 at 0.5000 0.5637 0.7500; neighbours 2 F at 1.99 Å, 2 C at 2.20 Å
Te ×8 at 0.8324 0.1806 0.4244; neighbours 2 F at 1.99 Å, 2 C at 2.19 Å
C ×8 at 0.7759 0.2164 0.2122; neighbours 3 F at 1.32 Å, 1 Te at 2.20 Å
C ×8 at 0.6029 0.8501 0.1277; neighbours 3 F at 1.32 Å, 1 Te at 2.19 Å
C ×8 at 0.5604 0.7203 0.6452; neighbours 3 F at 1.32 Å, 1 Te at 2.20 Å
F ×8 at 0.6224 0.5599 0.2206; neighbours 1 Te at 1.99 Å
F ×8 at 0.9235 0.8294 0.4902; neighbours 1 C at 1.32 Å
F ×8 at 0.9686 0.6576 0.3784; neighbours 1 C at 1.32 Å
F ×8 at 0.7915 0.3500 0.5098; neighbours 1 Te at 1.99 Å
F ×8 at 0.7643 0.8195 0.2711; neighbours 1 C at 1.32 Å
F ×8 at 0.6308 0.0523 0.7158; neighbours 1 C at 1.33 Å
F ×8 at 0.9159 0.4103 0.5039; neighbours 1 C at 1.32 Å
F ×8 at 0.6104 0.2558 0.2323; neighbours 1 C at 1.32 Å
F ×8 at 0.7465 0.9030 0.6765; neighbours 1 C at 1.32 Å
F ×8 at 0.8109 0.2496 0.0961; neighbours 1 C at 1.33 Å
F ×8 at 0.9526 0.8925 0.0552; neighbours 1 Te at 1.99 Å
F ×8 at 0.5552 0.8017 0.1997; neighbours 1 C at 1.32 Å
Volume 148.6 Å³ per formula unit, formation energy -1.632 eV/atom

---

CTeF3
Space group P2_1/c (No. 14), 40 atoms in the conventional cell
Cell: a = 6.953 Å, b = 10.971 Å, c = 9.891 Å, β = 101.70 °
Te ×4 at 0.9930 0.1019 0.7015; neighbours 1 C at 2.18 Å, 1 Te at 2.67 Å
Te ×4 at 0.7364 0.1453 0.4661; neighbours 1 C at 2.19 Å, 1 Te at 2.67 Å
C ×4 at 0.5726 0.2136 0.0515; neighbours 3 F at 1.34 Å, 1 Te at 2.19 Å
C ×4 at 0.8102 0.9641 0.7731; neighbours 3 F at 1.33 Å, 1 Te at 2.18 Å
F ×4 at 0.7633 0.8729 0.6827; neighbours 1 C at 1.34 Å
F ×4 at 0.9074 0.5843 0.3915; neighbours 1 C at 1.34 Å
F ×4 at 0.4834 0.2560 0.1501; neighbours 1 C at 1.34 Å
F ×4 at 0.4331 0.1697 0.9501; neighbours 1 C at 1.34 Å
F ×4 at 0.6846 0.1198 0.1064; neighbours 1 C at 1.34 Å
F ×4 at 0.6425 0.4900 0.2965; neighbours 1 C at 1.33 Å
Volume 92.3 Å³ per formula unit, formation energy -1.242 eV/atom

* * *

Relaxed crystal structures (±0.05 eV per atom)

### Fe4C
Space group P2_1/m (No. 11), 10 atoms in the conventional cell
Cell: a = 5.945 Å, b = 2.696 Å, c = 6.294 Å, β = 100.72 °
Fe ×2 at 0.1071 0.7500 0.6774; neighbours 2 C at 2.05 Å, 12 Fe at 2.49–2.71 Å
Fe ×2 at 0.8290 0.7500 0.9713; neighbours 3 C at 1.99–2.25 Å, 11 Fe at 2.41–2.70 Å
Fe ×2 at 0.3176 0.2500 0.4327; neighbours 2 C at 1.99 Å, 11 Fe at 2.45–2.70 Å
Fe ×2 at 0.4845 0.2500 0.8196; neighbours 1 C at 2.43 Å, 12 Fe at 2.45–2.70 Å
C ×2 at 0.8732 0.2500 0.7500; neighbours 8 Fe at 1.99–2.43 Å
Volume 49.6 Å³ per formula unit, formation energy 0.87 eV per formula unit

### Fe2C
Space group P-3m1 (No. 164), 3 atoms in the conventional cell
Cell: a = 2.819 Å, c = 4.182 Å
Fe ×2 at 0.3333 0.6667 0.7491; neighbours 3 C at 1.93 Å, 12 Fe at 2.64–2.82 Å
C ×1 at 0.0000 0.0000 0.5000; neighbours 6 Fe at 1.93 Å
Volume 28.8 Å³ per formula unit, formation energy 0.69 eV per formula unit

### Fe3C
Space group I-42m (No. 121), 32 atoms in the conventional cell
Cell: a = 8.464 Å, c = 4.195 Å
Fe ×8 at 0.8594 0.5000 0.0000; neighbours 4 C at 2.15–2.18 Å, 11 Fe at 2.38–2.76 Å
Fe ×8 at 0.1958 0.1958 0.7910; neighbours 2 C at 2.03 Å, 11 Fe at 2.30–2.76 Å
Fe ×8 at 0.4032 0.4032 0.7605; neighbours 2 C at 2.12 Å, 12 Fe at 2.30–2.73 Å
C ×8 at 0.0000 0.7113 0.0000; neighbours 8 Fe at 2.03–2.18 Å
Volume 37.6 Å³ per formula unit, formation energy 0.74 eV per formula unit

### Fe2C
Space group Pnnm (No. 58), 6 atoms in the conventional cell
Cell: a = 4.302 Å, b = 4.700 Å, c = 2.828 Å
Fe ×4 at 0.2493 0.6574 0.0000; neighbours 3 C at 1.92–1.94 Å, 12 Fe at 2.61–2.83 Å
C ×2 at 0.5000 0.0000 0.0000; neighbours 6 Fe at 1.92–1.94 Å
Volume 28.6 Å³ per formula unit, formation energy 0.41 eV per formula unit

### Fe7C3
Space group Pnma (No. 62), 40 atoms in the conventional cell
Cell: a = 4.503 Å, b = 6.859 Å, c = 11.731 Å
Fe ×8 at 0.4369 0.5635 0.6902; neighbours 3 C at 1.97–2.03 Å, 11 Fe at 2.50–2.74 Å
Fe ×4 at 0.9247 0.7500 0.6266; neighbours 3 C at 1.93–1.99 Å, 11 Fe at 2.50–2.74 Å
Fe ×4 at 0.2234 0.7500 0.2989; neighbours 4 C at 2.01–2.56 Å, 11 Fe at 2.49–2.68 Å
Fe ×4 at 0.7615 0.2500 0.9140; neighbours 3 C at 1.97 Å, 12 Fe at 2.49–2.74 Å
Fe ×8 at 0.7509 0.0664 0.5177; neighbours 4 C at 2.01–2.44 Å, 11 Fe at 2.46–2.74 Å
C ×8 at 0.5368 0.0280 0.8501; neighbours 8 Fe at 1.97–2.56 Å
C ×4 at 0.9694 0.2500 0.0616; neighbours 8 Fe at 1.93–2.44 Å
Volume 90.6 Å³ per formula unit, formation energy 1.14 eV per formula unit

### Fe3C
Space group Pmmn (No. 59), 8 atoms in the conventional cell, origin choice 2
Cell: a = 3.924 Å, b = 7.665 Å, c = 2.706 Å
Fe ×4 at 0.7500 0.5757 0.3279; neighbours 2 C at 1.90 Å, 13 Fe at 2.46–3.34 Å
Fe ×2 at 0.7500 0.2500 0.1479; neighbours 2 C at 1.96 Å, 14 Fe at 2.54–3.34 Å
C ×2 at 0.2500 0.2500 0.1729; neighbours 6 Fe at 1.90–1.96 Å
Volume 40.7 Å³ per formula unit, formation energy 0.74 eV per formula unit